## Crystal structures (computed, ±0.05 eV per atom)

### C2H6AsF8Sb
Space group Ibca (No. 73), 144 atoms in the conventional cell
Cell: a = 10.780 Å, b = 10.913 Å, c = 13.957 Å
Sb ×8 at 0.5000 0.7500 0.8291; neighbours 6 F at 1.87–1.90 Å
As ×8 at 0.7500 0.5247 0.5000; neighbours 2 F at 1.69 Å, 2 C at 1.89 Å
H ×16 at 0.5784 0.5732 0.6071; neighbours 1 C at 1.09 Å
H ×16 at 0.6831 0.7004 0.5957; neighbours 1 C at 1.09 Å
H ×16 at 0.7247 0.5718 0.6694; neighbours 1 C at 1.09 Å
C ×16 at 0.6748 0.6020 0.6061; neighbours 3 H at 1.09 Å, 1 As at 1.89 Å
F ×16 at 0.4288 0.6490 0.7361; neighbours 1 Sb at 1.87 Å
F ×16 at 0.3568 0.8474 0.8329; neighbours 1 Sb at 1.88 Å
F ×16 at 0.4299 0.6512 0.9268; neighbours 1 Sb at 1.90 Å
F ×16 at 0.3522 0.9212 0.0424; neighbours 1 As at 1.69 Å
Volume 205.2 Å³ per formula unit, formation energy −25.28 eV per formula unit

### LiV4O5F7
Space group P1 (No. 1), 34 atoms in the conventional cell
Cell: a = 5.267 Å, b = 8.864 Å, c = 8.981 Å, α = 69.48 °, β = 87.07 °, γ = 87.10 °
Li ×1 at 0.8883 0.3577 0.8549; neighbours 3 O at 1.91–2.14 Å, 3 F at 2.05–2.21 Å
Li ×1 at 0.5968 0.9013 0.8991; neighbours 3 O at 1.92–2.14 Å, 3 F at 2.05–2.23 Å
V ×1 at 0.9983 0.4839 0.4954; neighbours 3 O at 1.62–1.98 Å, 3 F at 1.92–2.01 Å
V ×1 at 0.0269 0.2426 0.2505; neighbours 3 O at 1.63–2.00 Å, 3 F at 1.91–2.02 Å
V ×1 at 0.4517 0.2493 0.7492; neighbours 2 O at 1.66–1.83 Å, 4 F at 1.91–2.13 Å
V ×1 at 0.0326 0.0170 0.0012; neighbours 2 O at 1.67–1.82 Å, 4 F at 1.90–2.06 Å
V ×1 at 0.5298 0.7409 0.2556; neighbours 3 O at 1.62–1.98 Å, 3 F at 1.93–2.02 Å
V ×1 at 0.9629 0.7463 0.7499; neighbours 2 O at 1.68–1.82 Å, 4 F at 1.92–2.04 Å
V ×1 at 0.5162 0.5245 0.9987; neighbours 2 O at 1.67–1.84 Å, 4 F at 1.93–2.13 Å
V ×1 at 0.4963 0.9823 0.4989; neighbours 3 O at 1.63–2.01 Å, 3 F at 1.90–2.03 Å
O ×1 at 0.0063 0.1718 0.0661; neighbours 2 V at 1.67–1.98 Å, 1 Li at 2.13 Å
O ×1 at 0.2754 0.1355 0.3327; neighbours 2 V at 1.63–2.01 Å
O ×1 at 0.9890 0.3453 0.4166; neighbours 2 V at 1.62–2.00 Å
O ×1 at 0.3212 0.0571 0.8761; neighbours 2 V at 1.82 Å, 1 Li at 1.92 Å
O ×1 at 0.7850 0.6375 0.3308; neighbours 2 V at 1.62–1.98 Å
O ×1 at 0.1948 0.3660 0.6861; neighbours 2 V at 1.66–1.98 Å, 1 Li at 2.14 Å
O ×1 at 0.5036 0.6760 0.0685; neighbours 2 V at 1.67–1.97 Å, 1 Li at 2.11 Å
O ×1 at 0.8096 0.5625 0.8739; neighbours 2 V at 1.82 Å, 1 Li at 1.91 Å
O ×1 at 0.4912 0.8434 0.4193; neighbours 2 V at 1.63–1.98 Å
O ×1 at 0.7109 0.8697 0.6799; neighbours 2 V at 1.68–1.96 Å, 1 Li at 2.14 Å
F ×1 at 0.7914 0.0814 0.3724; neighbours 2 V at 1.93 Å
F ×1 at 0.8089 0.1294 0.8216; neighbours 2 V at 1.98–2.13 Å, 2 Li at 2.21–2.23 Å
F ×1 at 0.5028 0.1715 0.5764; neighbours 2 V at 1.91–2.03 Å
F ×1 at 0.7040 0.3734 0.1707; neighbours 2 V at 1.93–2.02 Å
F ×1 at 0.7059 0.4204 0.6407; neighbours 2 V at 1.94–2.02 Å, 1 Li at 2.08 Å
F ×1 at 0.1975 0.4275 0.1119; neighbours 2 V at 1.91–1.99 Å
F ×1 at 0.5130 0.3205 0.9264; neighbours 2 V at 1.95–2.13 Å, 1 Li at 2.05 Å
F ×1 at 0.3033 0.5749 0.3784; neighbours 2 V at 1.92 Å
F ×1 at 0.6922 0.9285 0.1095; neighbours 2 V at 1.93–2.05 Å, 1 Li at 2.08 Å
F ×1 at 0.3041 0.6309 0.8201; neighbours 2 V at 1.93–2.04 Å
F ×1 at 0.0051 0.6690 0.5751; neighbours 2 V at 1.92–2.01 Å
F ×1 at 0.2048 0.8683 0.1771; neighbours 2 V at 1.90–2.02 Å
F ×1 at 0.2040 0.9233 0.6364; neighbours 2 V at 1.90–2.02 Å
F ×1 at 0.9710 0.8251 0.9299; neighbours 2 V at 1.98–2.06 Å, 1 Li at 2.05 Å
Volume 196.0 Å³ per formula unit, formation energy −47.54 eV per formula unit

### C9H27Cl2N2PSi3
Space group P2_1/c (No. 14), 176 atoms in the conventional cell
Cell: a = 9.319 Å, b = 13.447 Å, c = 16.764 Å, β = 120.41 °
Si ×4 at 0.7001 0.1454 0.3055; neighbours 1 N at 1.79 Å, 3 C at 1.86 Å
Si ×4 at 0.8815 0.3988 0.2810; neighbours 1 N at 1.77 Å, 3 C at 1.86 Å
Si ×4 at 0.1201 0.2664 0.4527; neighbours 1 N at 1.77 Å, 3 C at 1.86 Å
P ×4 at 0.7320 0.3291 0.4303; neighbours 1 N at 1.66 Å, 2 Cl at 2.09–2.12 Å
H ×4 at 0.4312 0.1465 0.3028; neighbours 1 C at 1.09 Å
H ×4 at 0.4147 0.2097 0.2062; neighbours 1 C at 1.09 Å
H ×4 at 0.4216 0.0784 0.2099; neighbours 1 C at 1.09 Å
H ×4 at 0.9259 0.0372 0.4227; neighbours 1 C at 1.09 Å
H ×4 at 0.7540 0.0402 0.4401; neighbours 1 C at 1.09 Å
H ×4 at 0.7441 0.9703 0.3481; neighbours 1 C at 1.09 Å
H ×4 at 0.7060 0.1860 0.1612; neighbours 1 C at 1.09 Å
H ×4 at 0.8972 0.1363 0.2474; neighbours 1 C at 1.09 Å
H ×4 at 0.7231 0.0579 0.1861; neighbours 1 C at 1.09 Å
H ×4 at 0.1245 0.0968 0.3922; neighbours 1 C at 1.09 Å
H ×4 at 0.2171 0.1864 0.3549; neighbours 1 C at 1.09 Å
H ×4 at 0.3267 0.1415 0.4694; neighbours 1 C at 1.09 Å
H ×4 at 0.0745 0.2845 0.5857; neighbours 1 C at 1.09 Å
H ×4 at 0.0116 0.1651 0.5357; neighbours 1 C at 1.09 Å
H ×4 at 0.2241 0.1928 0.6056; neighbours 1 C at 1.09 Å
H ×4 at 0.2843 0.4020 0.4327; neighbours 1 C at 1.09 Å
H ×4 at 0.2315 0.4336 0.5171; neighbours 1 C at 1.09 Å
H ×4 at 0.3916 0.3469 0.5424; neighbours 1 C at 1.09 Å
H ×4 at 0.6140 0.3276 0.1542; neighbours 1 C at 1.09 Å
H ×4 at 0.5766 0.4223 0.2143; neighbours 1 C at 1.09 Å
H ×4 at 0.6438 0.4533 0.1363; neighbours 1 C at 1.09 Å
H ×4 at 0.1449 0.3662 0.2798; neighbours 1 C at 1.09 Å
H ×4 at 0.9741 0.3022 0.1899; neighbours 1 C at 1.09 Å
H ×4 at 0.9984 0.4308 0.1804; neighbours 1 C at 1.09 Å
H ×4 at 0.8714 0.5339 0.3777; neighbours 1 C at 1.09 Å
H ×4 at 0.0651 0.5347 0.3829; neighbours 1 C at 1.09 Å
H ×4 at 0.8866 0.5829 0.2847; neighbours 1 C at 1.09 Å
C ×4 at 0.4704 0.1458 0.2515; neighbours 3 H at 1.09 Å, 1 Si at 1.86 Å
C ×4 at 0.7904 0.0392 0.3877; neighbours 3 H at 1.09 Å, 1 Si at 1.86 Å
C ×4 at 0.7628 0.1317 0.2170; neighbours 3 H at 1.09 Å, 1 Si at 1.86 Å
C ×4 at 0.2034 0.1629 0.4130; neighbours 3 H at 1.09 Å, 1 Si at 1.87 Å
C ×4 at 0.1041 0.2234 0.5535; neighbours 3 H at 1.09 Å, 1 Si at 1.86 Å
C ×4 at 0.2689 0.3726 0.4885; neighbours 3 H at 1.09 Å, 1 Si at 1.87 Å
C ×4 at 0.6576 0.3992 0.1885; neighbours 3 H at 1.09 Å, 1 Si at 1.87 Å
C ×4 at 0.0126 0.3718 0.2287; neighbours 3 H at 1.09 Å, 1 Si at 1.86 Å
C ×4 at 0.9318 0.5241 0.3368; neighbours 3 H at 1.09 Å, 1 Si at 1.87 Å
N ×4 at 0.7792 0.2611 0.3642; neighbours 1 N at 1.46 Å, 1 P at 1.66 Å, 1 Si at 1.79 Å
N ×4 at 0.9220 0.3064 0.3647; neighbours 1 N at 1.46 Å, 2 Si at 1.77 Å
Cl ×4 at 0.6587 0.2207 0.4916; neighbours 1 P at 2.09 Å
Cl ×4 at 0.4874 0.3827 0.3406; neighbours 1 P at 2.12 Å
Volume 452.9 Å³ per formula unit, formation energy −11.62 eV per formula unit

### MgSiO3
Space group Pna2_1 (No. 33), 40 atoms in the conventional cell
Cell: a = 5.286 Å, b = 8.938 Å, c = 11.375 Å
Mg ×4 at 0.0314 0.3585 0.7226; neighbours 4 O at 1.89–2.05 Å
Mg ×4 at 0.9629 0.1142 0.5741; neighbours 4 O at 1.93–2.06 Å
Si ×4 at 0.7231 0.8063 0.7135; neighbours 4 O at 1.59–1.63 Å
Si ×4 at 0.6474 0.6720 0.4564; neighbours 4 O at 1.56–1.71 Å
O ×4 at 0.2504 0.7174 0.1401; neighbours 4 Mg at 1.89–2.03 Å
O ×4 at 0.0536 0.9919 0.4410; neighbours 1 Si at 1.56 Å, 1 Mg at 1.93 Å
O ×4 at 0.0413 0.2723 0.2827; neighbours 2 Si at 1.63 Å
O ×4 at 0.4323 0.7905 0.3943; neighbours 2 Si at 1.70 Å, 1 Mg at 2.05 Å
O ×4 at 0.8054 0.2134 0.0911; neighbours 2 Si at 1.60–1.63 Å
O ×4 at 0.2551 0.5207 0.6841; neighbours 1 Si at 1.59 Å, 2 Mg at 1.92–2.06 Å
Volume 67.2 Å³ per formula unit, formation energy −15.00 eV per formula unit

### K4GeP4S12
Space group C2/c (No. 15), 84 atoms in the conventional cell
Cell: a = 11.995 Å, b = 7.781 Å, c = 23.057 Å, β = 100.01 °
K ×8 at 0.6846 0.5212 0.5452; neighbours 10 S at 3.24–3.93 Å
K ×8 at 0.9020 0.5837 0.8150; neighbours 9 S at 3.14–3.92 Å
Ge ×4 at 0.0000 0.0390 0.7500; neighbours 4 S at 2.21–2.24 Å
P ×8 at 0.0972 0.2110 0.8745; neighbours 3 S at 1.95–2.15 Å, 1 P at 2.23 Å
P ×8 at 0.3515 0.4349 0.6163; neighbours 3 S at 1.97–2.16 Å, 1 P at 2.23 Å
S ×8 at 0.0801 0.2927 0.9526; neighbours 1 P at 1.95 Å, 3 K at 3.33–3.82 Å
S ×8 at 0.1923 0.3435 0.8278; neighbours 1 P at 1.99 Å, 4 K at 3.28–3.92 Å
S ×8 at 0.0664 0.1746 0.6789; neighbours 1 P at 2.15 Å, 1 Ge at 2.21 Å, 2 K at 3.21–3.80 Å
S ×8 at 0.1918 0.4268 0.5774; neighbours 1 P at 1.97 Å, 3 K at 3.14–3.44 Å
S ×8 at 0.9610 0.8007 0.5805; neighbours 1 P at 1.97 Å, 4 K at 3.16–3.93 Å
S ×8 at 0.3564 0.3726 0.7081; neighbours 1 P at 2.16 Å, 1 Ge at 2.24 Å, 3 K at 3.31–3.78 Å
Volume 529.8 Å³ per formula unit, formation energy −16.58 eV per formula unit

### CN4S3
Space group P2_1/c (No. 14), 32 atoms in the conventional cell
Cell: a = 5.378 Å, b = 8.521 Å, c = 11.915 Å, β = 106.25 °
C ×4 at 0.6059 0.6584 0.2858; neighbours 2 N at 1.17–1.32 Å
S ×4 at 0.3490 0.7164 0.9943; neighbours 2 N at 1.55–1.59 Å
S ×4 at 0.0429 0.8282 0.1241; neighbours 1 N at 1.63 Å, 1 S at 2.21 Å
S ×4 at 0.1607 0.5826 0.1675; neighbours 2 N at 1.59–1.65 Å, 1 S at 2.21 Å
N ×4 at 0.8022 0.7226 0.2933; neighbours 1 C at 1.17 Å
N ×4 at 0.3924 0.5817 0.2843; neighbours 1 C at 1.32 Å, 1 S at 1.59 Å
N ×4 at 0.2184 0.6396 0.5347; neighbours 2 S at 1.55–1.63 Å
N ×4 at 0.2805 0.9369 0.5550; neighbours 2 S at 1.59–1.65 Å
Volume 131.0 Å³ per formula unit, formation energy 5.26 eV per formula unit

---

## Crystal structure (±3 kJ/mol per atom)

### LiVO3
Space group P-1 (No. 2), 10 atoms in the conventional cell
Cell: a = 2.913 Å, b = 5.895 Å, c = 6.317 Å, α = 78.50 °, β = 78.29 °, γ = 89.03 °
Li ×1 at 0.0000 0.5000 0.0000; neighbours 6 O at 2.06–2.16 Å
Li ×1 at 0.0000 0.0000 0.0000; neighbours 6 O at 2.10–2.12 Å
V ×2 at 0.5643 0.8076 0.6704; neighbours 6 O at 1.69–2.32 Å
O ×2 at 0.1588 0.6179 0.6469; neighbours 2 V at 1.69–2.04 Å, 1 Li at 2.16 Å
O ×2 at 0.8060 0.9483 0.3478; neighbours 3 V at 1.78–2.32 Å, 1 Li at 2.12 Å
O ×2 at 0.4739 0.2422 0.0516; neighbours 1 V at 1.70 Å, 4 Li at 2.06–2.12 Å
Volume 52.0 Å³ per formula unit, formation energy −1123 kJ/mol